# Relaxed crystal structures (calculated, machine-learned potential, ±5 kJ/mol per atom)

### Be3Mo2Si3O12
Space group P2_1/c (No. 14), 80 atoms in the conventional cell
Cell: a = 8.059 Å, b = 7.416 Å, c = 16.017 Å, β = 119.99 °
Be ×4 at 0.1954 0.8637 0.7635
Be ×4 at 0.8194 0.6439 0.3990
Be ×4 at 0.5264 0.1393 0.4112
Si ×4 at 0.2025 0.2421 0.7691
Si ×4 at 0.5357 0.7380 0.9187
Si ×4 at 0.8406 0.2416 0.8996
Mo ×4 at 0.8339 0.4305 0.0878
Mo ×4 at 0.1704 0.5740 0.4235
O ×4 at 0.2915 0.1129 0.0404
O ×4 at 0.2296 0.0505 0.8243
O ×4 at 0.6460 0.5454 0.9560
O ×4 at 0.9102 0.0423 0.8857
O ×4 at 0.9278 0.1137 0.3539
O ×4 at 0.0450 0.7611 0.4790
O ×4 at 0.7052 0.6064 0.1453
O ×4 at 0.7322 0.7414 0.8082
O ×4 at 0.3768 0.7488 0.8096
O ×4 at 0.6221 0.2489 0.8674
O ×4 at 0.0377 0.7654 0.7962
O ×4 at 0.4123 0.7501 0.9780
Volume 207.3 Å³ per formula unit, formation energy -5059 kJ/mol

### BeTi2Mo
Space group P4/mmm (No. 123), 4 atoms in the conventional cell
Cell: a = 4.199 Å, c = 3.275 Å
Ti ×2 at 0.5000 0.0000 0.0000
Be ×1 at 0.0000 0.0000 0.5000
Mo ×1 at 0.5000 0.5000 0.5000
Volume 57.7 Å³ per formula unit, formation energy -15 kJ/mol
Same arrangement of atoms: Hf2MoIn

### Be3N2
Space group P-3m1 (No. 164), 5 atoms in the conventional cell
Cell: a = 2.801 Å, c = 4.634 Å
Be ×1 at 0.0000 0.0000 0.0000
Be ×2 at 0.6667 0.3333 0.6485
N ×2 at 0.3333 0.6667 0.7471
Volume 31.5 Å³ per formula unit, formation energy -495 kJ/mol
Same arrangement of atoms: Er2O3, Ca3N2, Tm2O3, Eu2O3

### Be3N2
Space group Ia-3 (No. 206), 80 atoms in the conventional cell
Cell: a = 8.101 Å
Be ×48 at 0.3957 0.1362 0.3699
N ×24 at 0.7500 0.2291 0.0000
N ×8 at 0.5000 0.0000 0.5000
Volume 33.2 Å³ per formula unit, formation energy -601 kJ/mol
Same arrangement of atoms: Nd2O3, Ca3N2, Tl2O3, Pr2O3

### Be3N2
Space group P6_3/mmc (No. 194), 10 atoms in the conventional cell
Cell: a = 2.831 Å, c = 9.718 Å
Be ×4 at 0.3333 0.6667 0.0782
Be ×2 at 0.0000 0.0000 0.2500
N ×2 at 0.0000 0.0000 0.0000
N ×2 at 0.3333 0.6667 0.2500
Volume 33.7 Å³ per formula unit, formation energy -587 kJ/mol
Same arrangement of atoms: Zn3N2

### BePNO4
Space group Pc (No. 7), 28 atoms in the conventional cell
Cell: a = 4.837 Å, b = 9.757 Å, c = 9.208 Å, β = 121.32 °
Be ×2 at 0.3144 0.9023 0.4065
Be ×2 at 0.9865 0.5975 0.5798
P ×2 at 0.3028 0.5904 0.3728
P ×2 at 0.0404 0.9099 0.6134
N ×2 at 0.5366 0.2359 0.5109
N ×2 at 0.3962 0.2621 0.5699
O ×2 at 0.6446 0.5711 0.4177
O ×2 at 0.2952 0.9272 0.5694
O ×2 at 0.2720 0.5908 0.5325
O ×2 at 0.6940 0.9108 0.4538
O ×2 at 0.0692 0.4995 0.2331
O ×2 at 0.0874 0.0010 0.7538
O ×2 at 0.1832 0.7425 0.3367
O ×2 at 0.9896 0.7579 0.6496
Volume 92.8 Å³ per formula unit, formation energy -1313 kJ/mol